# Relaxed crystal structure (calculated, from a machine-learned potential, ±0.05 eV/atom)

### GdLuIr2
Space group Fm-3m (No. 225), 16 atoms in the conventional cell
Cell: a = 6.760 Å
Gd ×4 at 0.5000 0.5000 0.5000; neighbours 8 Ir at 2.93 Å, 6 Lu at 3.38 Å, 12 Gd at 4.78 Å
Lu ×4 at 0.5000 0.5000 0.0000; neighbours 8 Ir at 2.93 Å, 6 Gd at 3.38 Å
Ir ×8 at 0.7500 0.2500 0.7500; neighbours 4 Lu at 2.93 Å, 4 Gd at 2.93 Å, 6 Ir at 3.38 Å
Volume 77.2 Å³ per formula unit, formation energy -0.770 eV/atom